Crystal structure (computed, ±3 kJ/mol per atom)

### Na2Ge2O5
Space group P2_1/c (No. 14), 36 atoms in the conventional cell
Cell: a = 4.920 Å, b = 12.284 Å, c = 9.851 Å, β = 119.20 °
Na ×4 at 0.8872 0.5432 0.6156; neighbours 5 O at 2.34–2.60 Å
Na ×4 at 0.3940 0.0025 0.6336; neighbours 5 O at 2.39–2.64 Å
Ge ×4 at 0.3541 0.7015 0.5448; neighbours 4 O at 1.70–1.77 Å
Ge ×4 at 0.9787 0.8253 0.6736; neighbours 4 O at 1.70–1.77 Å
O ×4 at 0.7119 0.7275 0.5488; neighbours 2 Ge at 1.76 Å, 1 Na at 2.40 Å
O ×4 at 0.3559 0.5718 0.6066; neighbours 1 Ge at 1.70 Å, 4 Na at 2.38–2.60 Å
O ×4 at 0.8760 0.9587 0.6400; neighbours 1 Ge at 1.70 Å, 4 Na at 2.34–2.64 Å
O ×4 at 0.3115 0.8091 0.6507; neighbours 2 Ge at 1.76 Å, 1 Na at 2.43 Å
O ×4 at 0.9383 0.2729 0.6454; neighbours 2 Ge at 1.75 Å
Volume 129.9 Å³ per formula unit, formation energy -1766 kJ/mol


Crystal structures (±0.7 kcal/mol per atom)

### NaZrGeP3O12
Space group P3 (No. 143), 108 atoms in the conventional cell
Cell: a = 8.391 Å, c = 22.111 Å
Na ×1 at 0.0000 0.0000 0.4952; neighbours 6 O at 2.56–2.63 Å
Na ×1 at 0.0000 0.0000 0.9935; neighbours 6 O at 2.36–2.42 Å
Na ×1 at 0.6667 0.3333 0.8395; neighbours 6 O at 2.42 Å
Na ×1 at 0.6667 0.3333 0.3267; neighbours 6 O at 2.43–2.66 Å
Na ×1 at 0.3333 0.6667 0.1639; neighbours 6 O at 2.38–2.59 Å
Na ×1 at 0.3333 0.6667 0.6751; neighbours 6 O at 2.48–2.59 Å
Zr ×1 at 0.0000 0.0000 0.6497; neighbours 6 O at 2.04–2.09 Å
Zr ×1 at 0.0000 0.0000 0.1318; neighbours 6 O at 2.01–2.07 Å
Zr ×1 at 0.6667 0.3333 0.6961; neighbours 6 O at 2.04–2.08 Å
Zr ×1 at 0.6667 0.3333 0.4780; neighbours 6 O at 2.03–2.08 Å
Zr ×1 at 0.3333 0.6667 0.5206; neighbours 6 O at 2.06–2.10 Å
Zr ×1 at 0.3333 0.6667 0.3100; neighbours 6 O at 2.04 Å
Ge ×1 at 0.0000 0.0000 0.3421; neighbours 6 O at 1.86 Å
Ge ×1 at 0.0000 0.0000 0.8588; neighbours 6 O at 1.84–1.90 Å
Ge ×1 at 0.6667 0.3333 0.1816; neighbours 6 O at 1.85–1.88 Å
Ge ×1 at 0.6667 0.3333 0.9756; neighbours 6 O at 1.81–1.88 Å
Ge ×1 at 0.3333 0.6667 0.0224; neighbours 6 O at 1.87 Å
Ge ×1 at 0.3333 0.6667 0.8240; neighbours 6 O at 1.85–1.87 Å
P ×3 at 0.2925 0.0170 0.2430; neighbours 4 O at 1.51–1.53 Å
P ×3 at 0.2814 0.2952 0.7623; neighbours 4 O at 1.52 Å
P ×3 at 0.9641 0.3369 0.5871; neighbours 4 O at 1.52 Å
P ×3 at 0.9541 0.6037 0.0771; neighbours 4 O at 1.50–1.53 Å
P ×3 at 0.6212 0.6683 0.9209; neighbours 4 O at 1.53 Å
P ×3 at 0.6421 0.9575 0.4112; neighbours 4 O at 1.52 Å
O ×3 at 0.2104 0.0722 0.2955; neighbours 1 P at 1.53 Å, 1 Ge at 1.86 Å
O ×3 at 0.2033 0.1572 0.8143; neighbours 1 P at 1.53 Å, 1 Ge at 1.84 Å
O ×3 at 0.7869 0.9659 0.7031; neighbours 1 P at 1.53 Å, 1 Zr at 2.04 Å
O ×3 at 0.7995 0.8080 0.1838; neighbours 1 P at 1.51 Å, 1 Zr at 2.01 Å
O ×3 at 0.8833 0.3689 0.6446; neighbours 1 P at 1.53 Å, 1 Zr at 2.04 Å
O ×3 at 0.8641 0.5042 0.1360; neighbours 1 P at 1.53 Å, 1 Ge at 1.85 Å
O ×3 at 0.4986 0.3561 0.0205; neighbours 1 P at 1.50 Å, 1 Ge at 1.81 Å
O ×3 at 0.4888 0.1208 0.5309; neighbours 1 P at 1.52 Å, 1 Zr at 2.03 Å
O ×3 at 0.5367 0.6962 0.9785; neighbours 1 P at 1.53 Å, 1 Ge at 1.87 Å
O ×3 at 0.5554 0.8469 0.4689; neighbours 1 P at 1.53 Å, 1 Zr at 2.06 Å
O ×3 at 0.1073 0.6077 0.3606; neighbours 1 P at 1.52 Å, 1 Zr at 2.04 Å
O ×3 at 0.1244 0.5151 0.8684; neighbours 1 P at 1.53 Å, 1 Ge at 1.85 Å
O ×3 at 0.0730 0.8756 0.3958; neighbours 1 P at 1.53 Å, 1 Ge at 1.87 Å, 1 Na at 2.63 Å
O ×3 at 0.0521 0.1995 0.9114; neighbours 1 P at 1.54 Å, 1 Ge at 1.90 Å, 1 Na at 2.36 Å
O ×3 at 0.9290 0.1402 0.5868; neighbours 1 P at 1.52 Å, 1 Zr at 2.09 Å, 1 Na at 2.56 Å
O ×3 at 0.9648 0.7905 0.0744; neighbours 1 P at 1.53 Å, 1 Zr at 2.07 Å, 1 Na at 2.42 Å
O ×3 at 0.6577 0.1390 0.7567; neighbours 1 P at 1.52 Å, 1 Zr at 2.08 Å, 1 Na at 2.43 Å
O ×3 at 0.6810 0.5087 0.2373; neighbours 1 P at 1.52 Å, 1 Ge at 1.88 Å, 1 Na at 2.43 Å
O ×3 at 0.6730 0.5163 0.9249; neighbours 1 P at 1.54 Å, 1 Ge at 1.88 Å, 1 Na at 2.42 Å
O ×3 at 0.7100 0.1617 0.4211; neighbours 1 P at 1.53 Å, 1 Zr at 2.08 Å, 1 Na at 2.66 Å
O ×3 at 0.3681 0.5169 0.0779; neighbours 1 P at 1.53 Å, 1 Ge at 1.88 Å, 1 Na at 2.38 Å
O ×3 at 0.3021 0.8299 0.5862; neighbours 1 P at 1.52 Å, 1 Zr at 2.10 Å, 1 Na at 2.48 Å
O ×3 at 0.2877 0.8356 0.2544; neighbours 1 P at 1.52 Å, 1 Zr at 2.05 Å, 1 Na at 2.59 Å
O ×3 at 0.2691 0.4692 0.7715; neighbours 1 P at 1.53 Å, 1 Ge at 1.87 Å, 1 Na at 2.59 Å
Volume 224.7 Å³ per formula unit, formation energy −1115 kcal/mol
Same arrangement of atoms: NaTiSnP3O12, NaZrTiP3O12, NaZrSnP3O12, NaSnGeP3O12

### NaPb3Ge4O12
Space group Pnnm (No. 58), 80 atoms in the conventional cell
Cell: a = 7.334 Å, b = 15.423 Å, c = 10.275 Å
Na ×2 at 0.0000 0.5000 0.5000; neighbours 8 O at 2.59–2.67 Å
Na ×2 at 0.0000 0.0000 0.0000; neighbours 6 O at 2.26–2.98 Å
Ge ×8 at 0.2975 0.1221 0.2078; neighbours 4 O at 1.72–1.76 Å
Ge ×4 at 0.3801 0.0737 0.5000; neighbours 6 O at 1.85–1.92 Å, 1 Ge at 2.87 Å
Ge ×4 at 0.0564 0.2367 0.0000; neighbours 4 O at 1.72–1.76 Å
Pb ×8 at 0.2664 0.4058 0.2188; neighbours 5 O at 2.25–2.77 Å
Pb ×4 at 0.0801 0.2557 0.5000; neighbours 5 O at 2.23–2.59 Å
O ×4 at 0.0788 0.3501 0.0000; neighbours 2 Ge at 1.76–1.87 Å, 2 Pb at 2.77 Å
O ×4 at 0.1853 0.9903 0.5000; neighbours 1 Ge at 1.92 Å, 2 Pb at 2.62 Å
O ×8 at 0.2639 0.1392 0.3741; neighbours 2 Ge at 1.75–1.85 Å, 1 Pb at 2.59 Å
O ×4 at 0.0000 0.5000 0.1227; neighbours 2 Ge at 1.91 Å, 2 Pb at 2.63 Å
O ×8 at 0.1818 0.2118 0.1411; neighbours 2 Ge at 1.76 Å
O ×4 at 0.3533 0.3195 0.5000; neighbours 1 Ge at 1.72 Å, 1 Pb at 2.23 Å, 1 Na at 2.98 Å
O ×8 at 0.0232 0.3679 0.3446; neighbours 1 Ge at 1.75 Å, 2 Pb at 2.28–2.39 Å, 1 Na at 2.59 Å
O ×8 at 0.2122 0.0242 0.1551; neighbours 1 Ge at 1.72 Å, 1 Pb at 2.25 Å, 2 Na at 2.26–2.67 Å
Volume 290.6 Å³ per formula unit, formation energy −770 kcal/mol

### Na2PrGeO5
Space group Pnma (No. 62), 36 atoms in the conventional cell
Cell: a = 9.518 Å, b = 7.472 Å, c = 6.742 Å
Na ×8 at 0.1769 0.5367 0.3748; neighbours 8 O at 2.40–3.00 Å
Pr ×4 at 0.4575 0.2500 0.3795; neighbours 8 O at 2.37–2.57 Å
Ge ×4 at 0.4062 0.7500 0.1780; neighbours 4 O at 1.74 Å
O ×8 at 0.4363 0.5666 0.3339; neighbours 1 Ge at 1.75 Å, 2 Pr at 2.39–2.57 Å, 2 Na at 2.49–2.70 Å
O ×4 at 0.2298 0.7500 0.1102; neighbours 1 Ge at 1.74 Å, 1 Pr at 2.37 Å, 4 Na at 2.44–2.81 Å
O ×4 at 0.2132 0.2500 0.2184; neighbours 4 Na at 2.41–3.00 Å, 2 Pr at 2.52–2.57 Å
O ×4 at 0.0205 0.7500 0.5228; neighbours 1 Ge at 1.74 Å, 4 Na at 2.40–2.93 Å, 1 Pr at 2.41 Å
Volume 119.9 Å³ per formula unit, formation energy −484 kcal/mol

### Na8Sc2Si5Ge2SO24
Space group P1 (No. 1), 126 atoms in the conventional cell
Cell: a = 8.830 Å, b = 8.879 Å, c = 21.494 Å, α = 90.43 °, β = 90.57 °, γ = 119.74 °
Na: neighbours 6 to 9 O at 2.26–3.05 Å
Sc: neighbours 6 O at 1.93–2.34 Å
Si: neighbours 4 O at 1.59–1.66 Å
Ge: neighbours 5 to 6 O at 1.76–1.97 Å
S: neighbours 4 O at 1.45–1.48 Å
O: neighbours 0 to 1 Si at 1.59–1.66 Å, 0 to 1 Sc at 1.93–2.34 Å, 1 to 4 Na at 2.26–3.05 Å, 0 to 1 Ge at 1.76–1.97 Å, 0 to 1 S at 1.45–1.48 Å
Volume 487.7 Å³ per formula unit, formation energy −2590 kcal/mol

### Na14Sc4Si9Ge4S3O48
Space group P1 (No. 1), 246 atoms in the conventional cell
Cell: a = 8.801 Å, b = 15.352 Å, c = 21.533 Å, α = 88.82 °, β = 89.94 °, γ = 89.87 °
Na: neighbours 5 to 8 O at 2.21–3.04 Å
Sc: neighbours 6 O at 1.93–2.43 Å
Si: neighbours 4 O at 1.58–1.67 Å
Ge: neighbours 5 to 6 O at 1.73–2.20 Å
S: neighbours 4 O at 1.44–1.50 Å
O: neighbours 0 to 1 Si at 1.58–1.67 Å, 0 to 1 Sc at 1.93–2.43 Å, 0 to 3 Na at 2.21–3.04 Å, 0 to 1 S at 1.44–1.50 Å, 0 to 1 Ge at 1.73–2.20 Å
Volume 969.6 Å³ per formula unit, formation energy −4942 kcal/mol

### Na4Sc2Si3Ge2S3O24
Space group P1 (No. 1), 114 atoms in the conventional cell
Cell: a = 8.622 Å, b = 8.684 Å, c = 22.237 Å, α = 87.30 °, β = 88.81 °, γ = 61.74 °
Na: neighbours 5 to 8 O at 2.20–3.03 Å
Sc: neighbours 6 O at 1.91–2.34 Å
Si: neighbours 4 O at 1.58–1.73 Å
Ge: neighbours 4 to 5 O at 1.70–1.95 Å
S: neighbours 4 O at 1.43–1.54 Å
O: neighbours 0 to 1 Si at 1.58–1.73 Å, 0 to 1 Sc at 1.91–2.34 Å, 0 to 2 Na at 2.20–3.03 Å, 0 to 1 S at 1.43–1.54 Å, 0 to 1 Ge at 1.70–1.95 Å
Volume 488.3 Å³ per formula unit, formation energy −2121 kcal/mol

### Na6Si5Ge4SO24
Space group P1 (No. 1), 120 atoms in the conventional cell
Cell: a = 8.547 Å, b = 8.563 Å, c = 21.274 Å, α = 89.15 °, β = 89.92 °, γ = 60.14 °
Na: neighbours 6 to 8 O at 2.22–3.05 Å
Si: neighbours 4 O at 1.59–1.66 Å
Ge: neighbours 5 to 6 O at 1.76–2.04 Å
S: neighbours 4 O at 1.44–1.49 Å
O: neighbours 0 to 1 Si at 1.59–1.66 Å, 0 to 1 Ge at 1.76–2.04 Å, 0 to 3 Na at 2.22–3.05 Å, 0 to 1 S at 1.44–1.49 Å
Volume 450.0 Å³ per formula unit, formation energy −2220 kcal/mol

### Na2Si2Ge2SO12
Space group Cc (No. 9), 76 atoms in the conventional cell
Cell: a = 14.654 Å, b = 8.465 Å, c = 8.660 Å, β = 124.87 °
Na ×4 at 0.1866 0.0617 0.7658; neighbours 8 O at 2.28–2.94 Å
Na ×4 at 0.2607 0.2620 0.5019; neighbours 6 O at 2.28–2.51 Å
Si ×4 at 0.4953 0.4622 0.7522; neighbours 4 O at 1.60–1.63 Å
Si ×4 at 0.8566 0.3913 0.7446; neighbours 4 O at 1.60–1.64 Å
Ge ×4 at 0.6026 0.7330 0.0691; neighbours 6 O at 1.76–2.11 Å
Ge ×4 at 0.3925 0.2477 0.9327; neighbours 6 O at 1.80–2.05 Å
S ×4 at 0.1426 0.4007 0.7493; neighbours 4 O at 1.45–1.48 Å
O ×4 at 0.1522 0.3652 0.9220; neighbours 1 S at 1.45 Å, 1 Ge at 2.11 Å
O ×4 at 0.0877 0.0583 0.9418; neighbours 1 Si at 1.63 Å, 1 Ge at 1.78 Å, 2 Na at 2.52–2.64 Å
O ×4 at 0.9711 0.3225 0.9221; neighbours 1 Si at 1.60 Å, 1 Ge at 1.76 Å
O ×4 at 0.8441 0.6330 0.0482; neighbours 1 Si at 1.62 Å, 1 Ge at 1.80 Å, 1 Na at 2.28 Å
O ×4 at 0.9246 0.9203 0.0773; neighbours 1 Si at 1.60 Å, 1 Ge at 1.80 Å
O ×4 at 0.0415 0.6628 0.0797; neighbours 1 S at 1.47 Å, 1 Ge at 1.93 Å, 1 Na at 2.94 Å
O ×4 at 0.7529 0.6943 0.2354; neighbours 1 Si at 1.64 Å, 1 Ge at 1.85 Å, 2 Na at 2.32–2.45 Å
O ×4 at 0.5802 0.6481 0.2348; neighbours 1 Si at 1.63 Å, 1 Ge at 1.79 Å, 2 Na at 2.28–2.51 Å
O ×4 at 0.1507 0.4291 0.2387; neighbours 1 S at 1.45 Å, 1 Ge at 2.06 Å, 1 Na at 2.36 Å
O ×4 at 0.2319 0.3215 0.7470; neighbours 1 S at 1.48 Å, 1 Ge at 2.05 Å, 2 Na at 2.33–2.44 Å
O ×4 at 0.4143 0.3549 0.7757; neighbours 1 Si at 1.60 Å, 1 Ge at 1.81 Å, 1 Na at 2.28 Å
O ×4 at 0.8444 0.5812 0.7616; neighbours 1 Si at 1.63 Å, 1 Ge at 1.87 Å, 2 Na at 2.34–2.40 Å
Volume 220.3 Å³ per formula unit, formation energy −983 kcal/mol


Na2Ge2O5 polymorphs (±1.4 kcal/mol)

a) Pca2_1, 115.9 Å³ per formula unit, energy above the lowest 1.1 kcal/mol
   Na: 5 to 7 O at 2.31–2.79 Å
   Ge: 4 O at 1.69–1.79 Å
   O: 1 to 2 Ge at 1.69–1.79 Å, 1 to 4 Na at 2.31–2.79 Å

b) Pna2_1, 124.6 Å³ per formula unit, energy above the lowest 0.7 kcal/mol
   Na: 5 to 6 O at 2.31–2.77 Å
   Ge: 4 O at 1.69–1.77 Å
   O: 1 to 2 Ge at 1.69–1.77 Å, 1 to 4 Na at 2.31–2.77 Å

c) P2_1/c, 125.6 Å³ per formula unit, energy above the lowest 0.0 kcal/mol
   Na: 5 to 6 O at 2.30–2.64 Å
   Ge: 4 O at 1.69–1.77 Å
   O: 1 to 2 Ge at 1.69–1.77 Å, 1 to 4 Na at 2.30–2.64 Å

d) P2_1/c, 125.3 Å³ per formula unit, energy above the lowest 0.4 kcal/mol
   Na: 5 to 6 O at 2.30–2.84 Å
   Ge: 4 O at 1.69–1.78 Å
   O: 1 to 2 Ge at 1.69–1.78 Å, 1 to 4 Na at 2.30–2.84 Å

e) Pbcn, 131.0 Å³ per formula unit, energy above the lowest 3.0 kcal/mol
   Na: 5 O at 2.28–2.68 Å
   Ge: 4 O at 1.70–1.77 Å
   O: 1 to 2 Ge at 1.70–1.77 Å, 0 to 4 Na at 2.28–2.68 Å

f) P2_1/c, 129.9 Å³ per formula unit, energy above the lowest 3.6 kcal/mol
   Na: 5 O at 2.34–2.64 Å
   Ge: 4 O at 1.70–1.77 Å
   O: 1 to 2 Ge at 1.70–1.77 Å, 0 to 4 Na at 2.34–2.64 Å


Crystal structure (±1.2 kcal/mol per atom)

### NaGe3P3
Space group Pmc2_1 (No. 26), 14 atoms in the conventional cell
Cell: a = 3.611 Å, b = 8.313 Å, c = 10.301 Å
Na ×2 at 0.0000 0.6314 0.5006; neighbours 5 P at 2.93–3.08 Å, 2 Ge at 2.97–3.42 Å, 2 Na at 3.61 Å
Ge ×2 at 0.0000 0.2927 0.7187; neighbours 2 P at 2.40 Å, 1 Ge at 2.54 Å, 1 Na at 2.97 Å
Ge ×2 at 0.0000 0.0003 0.6478; neighbours 3 P at 2.36–2.37 Å, 1 Ge at 2.54 Å, 1 Na at 3.42 Å
Ge ×2 at 0.5000 0.8144 0.9138; neighbours 4 P at 2.31 Å
P ×2 at 0.0000 0.7663 0.7770; neighbours 3 Ge at 2.32–2.36 Å, 1 Na at 3.06 Å
P ×2 at 0.5000 0.9321 0.5087; neighbours 3 Ge at 2.32–2.37 Å, 2 Na at 3.08 Å
P ×2 at 0.5000 0.3726 0.5799; neighbours 3 Ge at 2.31–2.40 Å, 2 Na at 2.93 Å
Volume 154.6 Å³ per formula unit, formation energy -33 kcal/mol